## Crystal structure (calculated, machine-learned potential, ±0.03 eV/atom)

CaWF4
Space group I4/mcm (No. 140), 24 atoms in the conventional cell
Cell: a = 5.465 Å, c = 11.310 Å
Ca ×4 at 0.0000 0.0000 0.2500
W ×4 at 0.5000 0.0000 0.5000
F ×16 at 0.8267 0.3267 0.1416
Volume 84.5 Å³ per formula unit, formation energy -2.624 eV/atom
Same arrangement of atoms: MgCuF4, CaCrF4


## Crystal structures (±0.7 kcal/mol per atom)

### CaZnF4
Space group I4_1/a (No. 88), 24 atoms in the conventional cell, origin choice 2
Cell: a = 5.246 Å, c = 10.974 Å
Ca ×4 at 0.5000 0.7500 0.1250; neighbours 8 F at 2.32–2.36 Å
Zn ×4 at 0.0000 0.2500 0.1250; neighbours 4 F at 1.92 Å
F ×16 at 0.2600 0.4278 0.0361; neighbours 1 Zn at 1.92 Å, 2 Ca at 2.32–2.36 Å
Volume 75.5 Å³ per formula unit, formation energy -478 kcal/mol
Same arrangement of atoms: SrZnF4, KTlCl4, HfGeO4, CdMoO4

---

### Ca5Zr3F22
Space group P2_12_12 (No. 18), 60 atoms in the conventional cell
Cell: a = 7.358 Å, b = 9.948 Å, c = 9.859 Å
Ca ×4 at 0.2624 0.2888 0.7479; neighbours 9 F at 2.25–2.82 Å
Ca ×2 at 0.0000 0.0000 0.5585; neighbours 8 F at 2.27–2.59 Å
Ca ×2 at 0.5000 0.0000 0.9624; neighbours 8 F at 2.29–2.42 Å
Ca ×2 at 0.5000 0.0000 0.5183; neighbours 8 F at 2.25–2.45 Å
Zr ×4 at 0.7525 0.2877 0.7233; neighbours 8 F at 2.06–2.21 Å
Zr ×2 at 0.5000 0.5000 0.0391; neighbours 8 F at 2.07–2.14 Å
F ×4 at 0.2614 0.1128 0.6053; neighbours 3 Ca at 2.25–2.27 Å
F ×4 at 0.7403 0.1485 0.5680; neighbours 1 Zr at 2.07 Å, 2 Ca at 2.36–2.42 Å
F ×4 at 0.5578 0.1503 0.7918; neighbours 1 Zr at 2.09 Å, 2 Ca at 2.29–2.61 Å
F ×4 at 0.9109 0.1098 0.7869; neighbours 2 Zr at 2.14–2.21 Å, 1 Ca at 2.59 Å
F ×4 at 0.7790 0.8893 0.8951; neighbours 1 Zr at 2.07 Å, 2 Ca at 2.31–2.42 Å
F ×4 at 0.5172 0.3447 0.6212; neighbours 1 Zr at 2.08 Å, 2 Ca at 2.32–2.35 Å
F ×4 at 0.9954 0.3026 0.6213; neighbours 1 Zr at 2.06 Å, 2 Ca at 2.33–2.40 Å
F ×4 at 0.9362 0.3471 0.8706; neighbours 1 Zr at 2.07 Å, 2 Ca at 2.29–2.75 Å
F ×4 at 0.2241 0.8932 0.0318; neighbours 1 Zr at 2.08 Å, 2 Ca at 2.39–2.41 Å
F ×4 at 0.7835 0.4905 0.6705; neighbours 1 Zr at 2.10 Å, 2 Ca at 2.35–2.45 Å
F ×4 at 0.5838 0.3844 0.8711; neighbours 2 Zr at 2.11–2.14 Å, 1 Ca at 2.82 Å
Volume 360.8 Å³ per formula unit, formation energy -2871 kcal/mol

---

### CaLa4Ga2Fe2O12
Space group P1 (No. 1), 21 atoms in the conventional cell
Cell: a = 6.216 Å, b = 6.437 Å, c = 7.264 Å, α = 89.00 °, β = 86.34 °, γ = 89.72 °
Ca ×1 at 0.8567 0.7949 0.7049; neighbours 7 O at 2.22–2.79 Å
La ×1 at 0.3743 0.6151 0.7273; neighbours 8 O at 2.35–2.94 Å
La ×1 at 0.1533 0.1348 0.7822; neighbours 8 O at 2.26–3.14 Å
La ×1 at 0.4580 0.4291 0.2337; neighbours 7 O at 2.30–3.18 Å
La ×1 at 0.0388 0.9110 0.2527; neighbours 8 O at 2.39–3.30 Å
Ga ×1 at 0.6049 0.9719 0.0179; neighbours 4 O at 1.84–1.92 Å
Ga ×1 at 0.8948 0.4216 0.4792; neighbours 4 O at 1.86–1.91 Å
Fe ×1 at 0.5094 0.0337 0.4838; neighbours 5 O at 2.05–2.23 Å
Fe ×1 at 0.9665 0.5010 0.0163; neighbours 6 O at 2.04–2.38 Å
O ×1 at 0.9781 0.4695 0.7165; neighbours 1 Ga at 1.86 Å, 1 Fe at 2.19 Å, 1 Ca at 2.22 Å, 2 La at 2.46–2.65 Å
O ×1 at 0.5305 0.9712 0.7740; neighbours 1 Ga at 1.86 Å, 1 Fe at 2.15 Å, 1 Ca at 2.35 Å, 2 La at 2.53–2.56 Å
O ×1 at 0.0673 0.5201 0.2777; neighbours 1 Ga at 1.86 Å, 1 Fe at 2.04 Å, 2 La at 2.50–2.53 Å
O ×1 at 0.4146 0.0329 0.2144; neighbours 1 Ga at 1.84 Å, 1 Fe at 2.08 Å, 2 La at 2.47–2.57 Å
O ×1 at 0.3573 0.3117 0.5345; neighbours 1 Fe at 2.05 Å, 3 La at 2.35–2.43 Å
O ×1 at 0.1128 0.7993 0.9403; neighbours 1 Fe at 2.18 Å, 3 La at 2.41–2.48 Å, 1 Ca at 2.41 Å
O ×1 at 0.6729 0.6813 0.0181; neighbours 1 Ga at 1.92 Å, 1 Fe at 2.16 Å, 3 La at 2.56–3.30 Å, 1 Ca at 2.58 Å
O ×1 at 0.8249 0.1409 0.4710; neighbours 1 Ga at 1.86 Å, 1 Fe at 2.08 Å, 2 La at 2.50–3.14 Å, 1 Ca at 2.79 Å
O ×1 at 0.6848 0.6395 0.4716; neighbours 1 Ga at 1.91 Å, 1 Ca at 2.31 Å, 3 La at 2.60–3.15 Å
O ×1 at 0.8338 0.1549 0.0418; neighbours 1 Ga at 1.87 Å, 1 Fe at 2.38 Å, 3 La at 2.57–3.18 Å
O ×1 at 0.2888 0.3741 0.9668; neighbours 1 Fe at 2.17 Å, 3 La at 2.26–2.35 Å
O ×1 at 0.1992 0.8653 0.5419; neighbours 1 Fe at 2.23 Å, 3 La at 2.38–2.48 Å, 1 Ca at 2.41 Å
Volume 290.0 Å³ per formula unit, formation energy -1340 kcal/mol

---

### Ca2LaGaFe2O8
Space group Pm (No. 6), 28 atoms in the conventional cell
Cell: a = 5.452 Å, b = 11.188 Å, c = 5.543 Å, β = 90.05 °
Ca ×2 at 0.7539 0.3144 0.2723; neighbours 8 O at 2.30–3.11 Å
Ca ×2 at 0.2538 0.6854 0.7285; neighbours 8 O at 2.30–3.12 Å
La ×1 at 0.8066 0.0000 0.2557; neighbours 12 O at 2.44–3.17 Å
La ×1 at 0.3056 0.0000 0.7429; neighbours 12 O at 2.41–3.18 Å
Ga ×2 at 0.2835 0.1753 0.2432; neighbours 6 O at 1.93–2.08 Å
Fe ×2 at 0.7830 0.8236 0.7598; neighbours 6 O at 1.94–2.09 Å
Fe ×1 at 0.2302 0.5000 0.1865; neighbours 4 O at 1.85–1.91 Å
Fe ×1 at 0.7299 0.5000 0.8149; neighbours 4 O at 1.84–1.91 Å
O ×1 at 0.8850 0.5000 0.1241; neighbours 2 Fe at 1.91 Å, 2 Ca at 2.35 Å
O ×1 at 0.3845 0.5000 0.8769; neighbours 2 Fe at 1.91 Å, 2 Ca at 2.34 Å
O ×2 at 0.3152 0.3561 0.3260; neighbours 1 Fe at 1.85 Å, 1 Ga at 2.08 Å, 3 Ca at 2.30–3.11 Å
O ×2 at 0.8156 0.6426 0.6741; neighbours 2 Fe at 1.84–2.09 Å, 3 Ca at 2.30–3.12 Å
O ×2 at 0.0565 0.1495 0.5169; neighbours 1 Ga at 1.98 Å, 1 Fe at 2.03 Å, 2 Ca at 2.44–2.82 Å, 2 La at 2.49–2.60 Å
O ×2 at 0.5529 0.8507 0.4775; neighbours 1 Ga at 1.98 Å, 1 Fe at 2.03 Å, 2 Ca at 2.43–2.83 Å, 2 La at 2.49–2.60 Å
O ×1 at 0.2771 0.0000 0.1776; neighbours 2 Ga at 1.99 Å, 4 La at 2.41–3.14 Å
O ×1 at 0.7793 0.0000 0.8165; neighbours 2 Fe at 2.00 Å, 4 La at 2.44–3.11 Å
O ×2 at 0.0100 0.1993 0.0286; neighbours 1 Ga at 1.93 Å, 1 Fe at 1.95 Å, 2 Ca at 2.33–2.49 Å, 2 La at 2.79–3.18 Å
O ×2 at 0.5066 0.8011 0.9755; neighbours 1 Ga at 1.94 Å, 1 Fe at 1.94 Å, 2 Ca at 2.33–2.49 Å, 2 La at 2.79–3.17 Å
Volume 169.0 Å³ per formula unit, formation energy -866 kcal/mol